Relaxed crystal structure (computed, from a machine-learned potential, ±4 kJ/mol per atom)

### Sr5U5O18
Space group P-1 (No. 2), 28 atoms in the conventional cell
Cell: a = 6.916 Å, b = 7.698 Å, c = 8.675 Å, α = 100.65 °, β = 98.02 °, γ = 107.44 °
Sr ×2; neighbours 7 O at 2.46–2.61 Å
Sr ×2; neighbours 8 O at 2.52–2.87 Å
Sr ×1; neighbours 8 O at 2.41–2.80 Å
U ×1; neighbours 6 O at 1.99–2.21 Å
U ×2; neighbours 7 O at 1.99–2.52 Å
U ×2; neighbours 7 O at 1.99–2.61 Å
O ×2; neighbours 1 U at 2.01 Å, 3 Sr at 2.52–2.60 Å
O ×2; neighbours 3 U at 2.11–2.61 Å, 1 Sr at 2.80 Å
O ×2; neighbours 1 U at 2.01 Å, 3 Sr at 2.41–2.56 Å
O ×2; neighbours 1 U at 1.99 Å, 3 Sr at 2.53–2.61 Å
O ×2; neighbours 3 U at 2.20–2.31 Å, 1 Sr at 2.57 Å
O ×2; neighbours 3 U at 2.22–2.52 Å, 1 Sr at 2.87 Å
O ×2; neighbours 1 U at 1.99 Å, 3 Sr at 2.46–2.60 Å
O ×2; neighbours 1 U at 1.99 Å, 3 Sr at 2.49–2.67 Å
O ×2; neighbours 3 U at 2.21–2.50 Å, 1 Sr at 2.81 Å
Volume 423.6 Å³ per formula unit, formation energy -9690 kJ/mol

* * *

Relaxed crystal structures (±0.04 eV per atom)

Sr5U3O14
Space group Pbca (No. 61), 88 atoms in the conventional cell
Cell: a = 11.081 Å, b = 11.173 Å, c = 11.184 Å
Sr ×4 at 0.5000 0.0000 0.5000; neighbours 8 O at 2.61–2.92 Å
Sr ×8 at 0.2568 0.2608 0.5205; neighbours 7 O at 2.46–2.76 Å
Sr ×8 at 0.2776 0.5036 0.7500; neighbours 7 O at 2.43–2.60 Å
U ×4 at 0.0000 0.0000 0.5000; neighbours 6 O at 1.93–2.14 Å
U ×8 at 0.0011 0.2513 0.7438; neighbours 6 O at 2.01–2.21 Å
O ×8 at 0.1569 0.9742 0.4303; neighbours 1 U at 1.93 Å, 2 Sr at 2.43–2.76 Å
O ×8 at 0.0852 0.1309 0.6113; neighbours 2 U at 2.14–2.21 Å, 2 Sr at 2.60 Å
O ×8 at 0.0703 0.6223 0.1286; neighbours 2 U at 2.13–2.16 Å, 2 Sr at 2.58–2.61 Å
O ×8 at 0.1130 0.1680 0.8636; neighbours 1 U at 2.05 Å, 3 Sr at 2.50–2.72 Å
O ×8 at 0.1132 0.6609 0.3728; neighbours 1 U at 2.07 Å, 3 Sr at 2.46–2.61 Å
O ×8 at 0.8767 0.1452 0.8205; neighbours 1 U at 2.01 Å, 3 Sr at 2.46–2.92 Å
O ×8 at 0.8761 0.6352 0.3273; neighbours 1 U at 2.02 Å, 3 Sr at 2.46–2.81 Å
Volume 346.2 Å³ per formula unit, formation energy -75.86 eV per formula unit

---

Sr2U4O11
Space group Cm (No. 8), 34 atoms in the conventional cell
Cell: a = 19.999 Å, b = 3.834 Å, c = 6.711 Å, β = 109.55 °
Sr ×2 at 0.6650 0.5000 0.8254; neighbours 6 O at 2.36–2.50 Å
Sr ×2 at 0.8405 0.0000 0.1694; neighbours 7 O at 2.40–2.59 Å
U ×2 at 0.5028 0.5000 0.0037; neighbours 8 O at 2.25–2.38 Å
U ×2 at 1.0000 0.5000 0.5090; neighbours 8 O at 2.23–2.45 Å
U ×2 at 0.8329 0.5000 0.6689; neighbours 8 O at 2.10–2.48 Å
U ×2 at 0.6650 0.0000 0.3594; neighbours 7 O at 2.20–2.39 Å
O ×2 at 0.8803 0.0000 0.8398; neighbours 3 U at 2.27–2.33 Å, 1 Sr at 2.59 Å
O ×2 at 0.7953 0.5000 0.9265; neighbours 1 U at 2.10 Å, 3 Sr at 2.46–2.48 Å
O ×2 at 0.6200 0.0000 0.6181; neighbours 2 U at 2.21–2.26 Å, 2 Sr at 2.36 Å
O ×2 at 0.5323 0.5000 0.7089; neighbours 3 U at 2.25–2.31 Å, 1 Sr at 2.50 Å
O ×2 at 0.9643 0.5000 0.8211; neighbours 4 U at 2.27–2.48 Å
O ×2 at 0.7811 0.0000 0.4471; neighbours 3 U at 2.20–2.44 Å, 1 Sr at 2.52 Å
O ×2 at 0.7075 0.5000 0.5298; neighbours 3 U at 2.25–2.37 Å, 1 Sr at 2.41 Å
O ×2 at 0.5453 0.0000 0.2118; neighbours 4 U at 2.26–2.45 Å
O ×2 at 0.9680 0.0000 0.2917; neighbours 3 U at 2.26–2.36 Å, 1 Sr at 2.40 Å
O ×2 at 0.8820 0.5000 0.4243; neighbours 2 U at 2.18–2.23 Å, 2 Sr at 2.52 Å
O ×2 at 0.6291 0.5000 0.1364; neighbours 3 U at 2.38 Å, 1 Sr at 2.42 Å
Volume 242.5 Å³ per formula unit, formation energy -60.48 eV per formula unit

---

Sr4ZnU3O12
Space group P-1 (No. 2), 20 atoms in the conventional cell
Cell: a = 5.862 Å, b = 5.972 Å, c = 8.481 Å, α = 90.47 °, β = 90.45 °, γ = 90.09 °
Sr ×2 at 0.4890 0.4654 0.2281; neighbours 8 O at 2.50–3.21 Å
Sr ×2 at 0.0111 0.9488 0.2276; neighbours 8 O at 2.49–3.21 Å
U ×1 at 0.5000 0.0000 0.5000; neighbours 6 O at 2.21–2.23 Å
U ×1 at 0.0000 0.5000 0.5000; neighbours 6 O at 2.09–2.19 Å
U ×1 at 0.5000 0.0000 0.0000; neighbours 6 O at 2.11–2.18 Å
Zn ×1 at 0.0000 0.5000 0.0000; neighbours 6 O at 2.13–2.31 Å
O ×2 at 0.2829 0.7175 0.0422; neighbours 1 Zn at 2.13 Å, 1 U at 2.15 Å, 3 Sr at 2.50–2.87 Å
O ×2 at 0.1917 0.1967 0.4385; neighbours 2 U at 2.19–2.22 Å, 3 Sr at 2.54–3.21 Å
O ×2 at 0.6956 0.3054 0.5606; neighbours 2 U at 2.19 Å, 3 Sr at 2.50–3.21 Å
O ×2 at 0.7814 0.7856 0.9633; neighbours 1 U at 2.11 Å, 1 Zn at 2.16 Å, 3 Sr at 2.59–2.77 Å
O ×2 at 0.9070 0.5334 0.2631; neighbours 1 U at 2.09 Å, 1 Zn at 2.31 Å, 2 Sr at 2.50–2.57 Å
O ×2 at 0.5972 0.0358 0.2476; neighbours 2 U at 2.18–2.23 Å, 2 Sr at 2.49–2.65 Å
Volume 296.9 Å³ per formula unit, formation energy -66.47 eV per formula unit